Relaxed crystal structures (computed, ±0.03 eV/atom)

BaCuLaS3
Space group Pnma (No. 62), 24 atoms in the conventional cell
Cell: a = 11.284 Å, b = 4.228 Å, c = 11.700 Å
Ba ×4; neighbours 8 S at 3.11–3.70 Å
La ×4; neighbours 7 S at 2.91–3.02 Å
Cu ×4; neighbours 4 S at 2.34–2.40 Å
S ×4; neighbours 1 Cu at 2.34 Å, 2 La at 2.93 Å, 3 Ba at 3.11–3.18 Å
S ×4; neighbours 1 Cu at 2.40 Å, 3 La at 2.91–3.02 Å, 2 Ba at 3.22 Å
S ×4; neighbours 2 Cu at 2.37 Å, 2 La at 2.99 Å, 3 Ba at 3.16–3.70 Å
Volume 139.5 Å³ per formula unit, formation energy -2.018 eV/atom

---

LiBa2Cu3TmO7
Space group P1 (No. 1), 14 atoms in the conventional cell
Cell: a = 3.768 Å, b = 3.927 Å, c = 12.538 Å, α = 81.50 °, β = 81.50 °, γ = 89.99 °
Ba ×1; neighbours 9 O at 2.65–3.63 Å
Ba ×1; neighbours 10 O at 2.73–3.11 Å
Li ×1; neighbours 5 O at 1.87–2.32 Å
Tm ×1; neighbours 8 O at 2.28–2.56 Å
Cu ×1; neighbours 5 O at 1.92–2.25 Å
Cu ×1; neighbours 4 O at 1.89–1.96 Å
Cu ×1; neighbours 4 O at 1.88–1.96 Å
O ×1; neighbours 2 Cu at 1.89 Å, 2 Li at 2.17–2.32 Å, 2 Tm at 2.54–2.56 Å, 2 Ba at 3.57–3.59 Å
O ×1; neighbours 2 Cu at 1.88–2.25 Å, 4 Ba at 2.73 Å
O ×1; neighbours 2 Cu at 1.92 Å, 2 Tm at 2.30 Å, 2 Ba at 3.11 Å
O ×1; neighbours 2 Cu at 1.96 Å, 2 Li at 2.19–2.23 Å, 2 Tm at 2.45 Å, 1 Ba at 3.63 Å
O ×1; neighbours 2 Cu at 1.99 Å, 2 Tm at 2.28 Å, 2 Ba at 2.99 Å
O ×1; neighbours 1 Li at 1.87 Å, 1 Cu at 1.96 Å, 4 Ba at 2.72 Å
O ×1; neighbours 2 Cu at 1.96 Å, 4 Ba at 2.65–2.83 Å
Volume 181.4 Å³ per formula unit, formation energy -2.095 eV/atom

---

LiBa2Cu3TmO7
Space group P1 (No. 1), 14 atoms in the conventional cell
Cell: a = 3.660 Å, b = 4.145 Å, c = 12.520 Å, α = 83.19 °, β = 89.55 °, γ = 89.27 °
Ba ×1; neighbours 8 O at 2.68–2.86 Å
Ba ×1; neighbours 8 O at 2.65–3.39 Å
Li ×1; neighbours 3 O at 1.83–1.98 Å
Tm ×1; neighbours 7 O at 2.15–2.82 Å
Cu ×1; neighbours 4 O at 1.89–1.96 Å
Cu ×1; neighbours 4 O at 1.93–2.10 Å
Cu ×1; neighbours 4 O at 1.91–2.08 Å
O ×1; neighbours 1 Cu at 1.93 Å, 1 Li at 1.98 Å, 2 Tm at 2.15–2.18 Å
O ×1; neighbours 2 Cu at 1.91–1.94 Å, 4 Ba at 2.74–2.79 Å
O ×1; neighbours 1 Li at 1.93 Å, 2 Cu at 1.94 Å, 2 Ba at 2.65–3.39 Å, 1 Tm at 2.82 Å
O ×1; neighbours 2 Cu at 2.09 Å, 2 Tm at 2.35–2.52 Å, 2 Ba at 2.80–2.82 Å
O ×1; neighbours 1 Li at 1.83 Å, 1 Cu at 1.89 Å, 2 Tm at 2.15–2.26 Å
O ×1; neighbours 2 Cu at 1.94–1.96 Å, 4 Ba at 2.68–2.86 Å
O ×1; neighbours 2 Cu at 2.07 Å, 4 Ba at 2.69–2.71 Å
Volume 188.6 Å³ per formula unit, formation energy -2.051 eV/atom

---

LiBaCu2YO5
Space group P4mm (No. 99), 10 atoms in the conventional cell
Cell: a = 3.804 Å, c = 9.925 Å
Ba ×1; neighbours 8 O at 2.70–3.04 Å
Li ×1; neighbours 4 O at 2.10 Å
Y ×1; neighbours 8 O at 2.26–2.57 Å
Cu ×1; neighbours 4 O at 1.91 Å
Cu ×1; neighbours 5 O at 1.96–2.16 Å
O ×2; neighbours 2 Cu at 1.91 Å, 2 Li at 2.10 Å, 2 Y at 2.57 Å
O ×2; neighbours 2 Cu at 1.96 Å, 2 Y at 2.26 Å, 2 Ba at 3.04 Å
O ×1; neighbours 1 Cu at 2.16 Å, 4 Ba at 2.70 Å
Volume 143.6 Å³ per formula unit, formation energy -2.071 eV/atom

---

LiBa4Cu5Y2O14
Space group Fmm2 (No. 42), 104 atoms in the conventional cell
Cell: a = 7.582 Å, b = 7.706 Å, c = 23.246 Å
Ba ×8; neighbours 10 O at 2.72–2.95 Å
Ba ×8; neighbours 10 O at 2.72–2.96 Å
Li ×4; neighbours 5 O at 1.98–2.09 Å
Y ×8; neighbours 8 O at 2.34–2.42 Å
Cu ×4; neighbours 4 O at 1.84–1.93 Å
Cu ×4; neighbours 4 O at 1.82–1.93 Å
Cu ×4; neighbours 5 O at 1.91–2.32 Å
Cu ×4; neighbours 5 O at 1.91–2.26 Å
Cu ×4; neighbours 4 O at 1.84 Å
O ×8; neighbours 2 Cu at 1.93 Å, 4 Ba at 2.86–2.89 Å
O ×8; neighbours 1 Cu at 1.84 Å, 1 Li at 2.09 Å, 2 Y at 2.34 Å, 2 Ba at 2.93 Å
O ×4; neighbours 1 Cu at 1.82 Å, 4 Ba at 2.73 Å
O ×8; neighbours 1 Cu at 1.84 Å, 1 Li at 2.03 Å, 2 Y at 2.36 Å, 2 Ba at 2.95 Å
O ×8; neighbours 2 Cu at 1.94 Å, 2 Y at 2.40 Å, 2 Ba at 2.93 Å
O ×4; neighbours 2 Cu at 1.84–2.32 Å, 4 Ba at 2.72 Å
O ×4; neighbours 1 Cu at 1.85 Å, 1 Li at 1.98 Å, 4 Ba at 2.72 Å
O ×8; neighbours 2 Cu at 1.91 Å, 2 Y at 2.42 Å, 2 Ba at 2.96 Å
O ×4; neighbours 2 Cu at 1.84–2.26 Å, 4 Ba at 2.72 Å
Volume 339.6 Å³ per formula unit, formation energy -2.182 eV/atom

---

LiBa14Cu20Y7O42
Space group P1 (No. 1), 84 atoms in the conventional cell
Cell: a = 8.577 Å, b = 12.130 Å, c = 12.390 Å, α = 95.62 °, β = 106.07 °, γ = 98.13 °
Ba: neighbours 8 O at 2.74–2.91 Å
Li: neighbours 5 O at 2.02–2.10 Å
Y: neighbours 8 O at 2.32–2.45 Å
Cu: neighbours 2 to 5 O at 1.80–2.46 Å
O: neighbours 1 to 2 Cu at 1.80–2.46 Å, 0 to 1 Li at 2.02–2.10 Å, 0 to 2 Y at 2.32–2.45 Å, 2 to 4 Ba at 2.74–2.91 Å
Volume 1213.5 Å³ per formula unit, formation energy -2.241 eV/atom

* * *

BaMgCuYMnO5
Space group Pmm2 (No. 25), 10 atoms in the conventional cell
Cell: a = 3.594 Å, b = 4.528 Å, c = 8.950 Å
Ba ×1 at 0.0000 0.0000 0.8351; neighbours 8 O at 2.55–3.27 Å
Y ×1 at 0.0000 0.0000 0.4090; neighbours 6 O at 2.21–2.45 Å
Mg ×1 at 0.0000 0.5000 0.1064; neighbours 3 O at 2.00–2.04 Å
Mn ×1 at 0.5000 0.5000 0.6232; neighbours 4 O at 1.94–2.28 Å, 1 Cu at 2.59 Å
Cu ×1 at 0.5000 0.5000 0.3343; neighbours 4 O at 1.80–2.35 Å, 1 Mn at 2.59 Å
O ×1 at 0.0000 0.5000 0.7035; neighbours 2 Mn at 1.94 Å, 2 Ba at 2.55 Å
O ×1 at 0.5000 0.0000 0.5954; neighbours 2 Mn at 2.28 Å, 2 Y at 2.45 Å, 2 Ba at 2.80 Å
O ×1 at 0.0000 0.5000 0.3338; neighbours 2 Cu at 1.80 Å, 1 Mg at 2.04 Å, 2 Y at 2.36 Å
O ×1 at 0.5000 0.0000 0.2650; neighbours 2 Y at 2.21 Å, 2 Cu at 2.35 Å
O ×1 at 0.5000 0.5000 0.0072; neighbours 2 Mg at 2.00 Å, 4 Ba at 3.27 Å
Volume 145.6 Å³ per formula unit, formation energy -2.254 eV/atom

Ba2MgCu2NdNbO8
Space group Amm2 (No. 38), 30 atoms in the conventional cell
Cell: a = 11.655 Å, b = 5.894 Å, c = 6.206 Å
Ba ×4 at 0.3040 0.0000 0.4282; neighbours 11 O at 2.60–3.57 Å
Nd ×2 at 0.0000 0.0000 0.6252; neighbours 8 O at 2.34–2.77 Å
Mg ×2 at 0.0000 0.0000 0.1823; neighbours 4 O at 2.03 Å
Nb ×2 at 0.5000 0.0000 0.9382; neighbours 6 O at 1.87–2.43 Å
Cu ×4 at 0.8166 0.0000 0.9244; neighbours 3 O at 1.93–1.95 Å
O ×8 at 0.1144 0.2285 0.2986; neighbours 1 Cu at 1.95 Å, 1 Mg at 2.03 Å, 2 Nd at 2.34–2.77 Å, 2 Ba at 2.71–3.57 Å
O ×4 at 0.5000 0.2424 0.7447; neighbours 2 Nb at 1.87–2.43 Å, 4 Ba at 2.97–3.33 Å
O ×4 at 0.6585 0.0000 0.0157; neighbours 1 Nb at 1.91 Å, 1 Cu at 1.93 Å, 3 Ba at 2.60–3.03 Å
Volume 213.2 Å³ per formula unit, formation energy -2.451 eV/atom

Ba2MgCu3NdO7
Space group Cm (No. 8), 28 atoms in the conventional cell
Cell: a = 28.363 Å, b = 3.814 Å, c = 3.900 Å, β = 95.25 °
Ba ×2 at 0.1431 0.0000 0.0147; neighbours 9 O at 2.71–2.93 Å
Ba ×2 at 0.8855 0.0000 0.8505; neighbours 8 O at 2.75–2.90 Å
Nd ×2 at 0.0145 0.0000 0.9350; neighbours 8 O at 2.43–2.47 Å
Mg ×2 at 0.2265 0.5000 0.4667; neighbours 3 O at 1.89–2.01 Å
Cu ×2 at 0.0758 0.5000 0.4757; neighbours 5 O at 1.92–2.43 Å
Cu ×2 at 0.9539 0.5000 0.3947; neighbours 5 O at 1.92–2.45 Å
Cu ×2 at 0.8038 0.5000 0.3250; neighbours 2 O at 1.80–1.81 Å
O ×2 at 0.1619 0.5000 0.5525; neighbours 1 Mg at 1.89 Å, 1 Cu at 2.43 Å, 4 Ba at 2.71–2.85 Å
O ×2 at 0.8672 0.5000 0.3291; neighbours 2 Cu at 1.80–2.45 Å, 4 Ba at 2.75–2.80 Å
O ×2 at 0.0666 0.0000 0.4692; neighbours 2 Cu at 1.92 Å, 2 Nd at 2.44 Å, 2 Ba at 2.90–2.92 Å
O ×2 at 0.9611 0.0000 0.3995; neighbours 2 Cu at 1.92 Å, 2 Nd at 2.47 Å, 2 Ba at 2.89 Å
O ×2 at 0.0678 0.5000 0.9708; neighbours 2 Cu at 1.96 Å, 2 Nd at 2.43 Å, 2 Ba at 2.86 Å
O ×2 at 0.9603 0.5000 0.8989; neighbours 2 Cu at 1.96 Å, 2 Nd at 2.44 Å, 2 Ba at 2.85 Å
O ×2 at 0.2401 0.0000 0.3455; neighbours 1 Cu at 1.81 Å, 2 Mg at 2.01 Å, 1 Ba at 2.93 Å
Volume 210.1 Å³ per formula unit, formation energy -2.202 eV/atom

Ba2MgCu2Nd4O10
Space group P1 (No. 1), 19 atoms in the conventional cell
Cell: a = 6.630 Å, b = 6.751 Å, c = 6.786 Å, α = 85.47 °, β = 81.17 °, γ = 84.78 °
Ba ×1 at 0.0787 0.5676 0.5118; neighbours 7 O at 2.70–3.29 Å
Ba ×1 at 0.0267 0.9913 0.9235; neighbours 7 O at 2.70–3.01 Å
Nd ×1 at 0.5554 0.1740 0.6932; neighbours 7 O at 2.26–2.85 Å
Nd ×1 at 0.3614 0.2429 0.1522; neighbours 6 O at 2.24–2.49 Å
Nd ×1 at 0.5629 0.6551 0.8569; neighbours 8 O at 2.34–3.02 Å
Nd ×1 at 0.5697 0.7921 0.3518; neighbours 7 O at 2.29–2.89 Å
Mg ×1 at 0.7435 0.3789 0.2438; neighbours 6 O at 2.02–2.44 Å
Cu ×1 at 0.0505 0.5140 0.9676; neighbours 2 O at 1.83–1.85 Å
Cu ×1 at 0.9457 0.0437 0.4541; neighbours 2 O at 1.81–1.85 Å
O ×1 at 0.2572 0.3592 0.8227; neighbours 1 Cu at 1.85 Å, 3 Nd at 2.33–3.02 Å, 2 Ba at 2.80–3.01 Å
O ×1 at 0.4132 0.5590 0.2122; neighbours 3 Nd at 2.27–2.52 Å, 1 Mg at 2.44 Å, 1 Ba at 2.77 Å
O ×1 at 0.3478 0.8342 0.6411; neighbours 3 Nd at 2.29–2.85 Å, 2 Ba at 2.83–2.92 Å
O ×1 at 0.0220 0.2392 0.2672; neighbours 1 Cu at 1.81 Å, 1 Mg at 2.02 Å, 1 Nd at 2.27 Å, 2 Ba at 2.96 Å
O ×1 at 0.6904 0.3136 0.9480; neighbours 1 Mg at 2.18 Å, 3 Nd at 2.36–2.46 Å, 1 Ba at 2.97 Å
O ×1 at 0.5854 0.1389 0.3611; neighbours 1 Mg at 2.05 Å, 3 Nd at 2.24–2.36 Å
O ×1 at 0.8104 0.8790 0.6514; neighbours 1 Cu at 1.85 Å, 3 Nd at 2.50–2.89 Å, 2 Ba at 2.70–2.76 Å
O ×1 at 0.8458 0.6636 0.1158; neighbours 1 Cu at 1.83 Å, 1 Mg at 2.17 Å, 2 Nd at 2.39–2.77 Å, 2 Ba at 2.75–3.29 Å
O ×1 at 0.4515 0.9509 0.0117; neighbours 4 Nd at 2.25–2.66 Å, 1 Ba at 2.95 Å
O ×1 at 0.6816 0.4929 0.5339; neighbours 1 Mg at 2.14 Å, 3 Nd at 2.40–2.51 Å, 1 Ba at 2.70 Å
Volume 298.2 Å³ per formula unit, formation energy -2.898 eV/atom

BaMgCuNiYO5
Space group Cm (No. 8), 20 atoms in the conventional cell
Cell: a = 17.877 Å, b = 4.053 Å, c = 3.643 Å, β = 98.18 °
Ba ×2 at 0.8590 0.0000 0.8471; neighbours 10 O at 2.69–3.32 Å
Y ×2 at 0.0600 0.0000 0.9813; neighbours 6 O at 2.23–2.39 Å
Mg ×2 at 0.2375 0.0000 0.2352; neighbours 4 O at 1.98–2.09 Å
Cu ×2 at 0.1667 0.5000 0.6093; neighbours 4 O at 2.07–2.16 Å
Ni ×2 at 0.9635 0.5000 0.4166; neighbours 5 O at 1.98–2.05 Å
O ×2 at 0.0078 0.5000 0.9479; neighbours 2 Ni at 1.98 Å, 2 Y at 2.23 Å, 2 Ba at 3.32 Å
O ×2 at 0.9802 0.0000 0.4250; neighbours 2 Ni at 2.05 Å, 2 Y at 2.30 Å, 2 Ba at 2.80–2.83 Å
O ×2 at 0.2296 0.5000 0.1439; neighbours 2 Mg at 2.05 Å, 2 Cu at 2.11–2.16 Å, 2 Ba at 2.69–3.20 Å
O ×2 at 0.1468 0.0000 0.5399; neighbours 2 Cu at 2.07 Å, 1 Mg at 2.09 Å, 2 Y at 2.38 Å
O ×2 at 0.8488 0.5000 0.3540; neighbours 1 Mg at 1.98 Å, 1 Ni at 2.03 Å, 4 Ba at 2.70–2.76 Å
Volume 130.6 Å³ per formula unit, formation energy -2.362 eV/atom

BaMg6CuO8
Space group P4mm (No. 99), 16 atoms in the conventional cell
Cell: a = 4.171 Å, c = 10.820 Å
Ba ×1 at 0.0000 0.0000 0.5391; neighbours 5 O at 2.47–2.94 Å
Mg ×1 at 0.5000 0.5000 0.0252; neighbours 6 O at 2.04–2.28 Å
Mg ×1 at 0.5000 0.5000 0.3963; neighbours 5 O at 1.97–2.10 Å
Mg ×2 at 0.0000 0.5000 0.2209; neighbours 6 O at 2.09–2.21 Å
Mg ×2 at 0.0000 0.5000 0.8336; neighbours 5 O at 1.98–2.10 Å
Cu ×1 at 0.0000 0.0000 0.0223; neighbours 6 O at 1.94–2.29 Å
O ×1 at 0.0000 0.0000 0.2016; neighbours 1 Cu at 1.94 Å, 4 Mg at 2.10 Å
O ×1 at 0.0000 0.0000 0.8108; neighbours 4 Mg at 2.10 Å, 1 Cu at 2.29 Å, 1 Ba at 2.94 Å
O ×1 at 0.5000 0.5000 0.2139; neighbours 6 Mg at 1.97–2.09 Å
O ×1 at 0.5000 0.5000 0.8149; neighbours 5 Mg at 2.10–2.28 Å
O ×2 at 0.0000 0.5000 0.0170; neighbours 4 Mg at 1.98–2.21 Å, 2 Cu at 2.09 Å
O ×2 at 0.0000 0.5000 0.4166; neighbours 3 Mg at 2.10–2.12 Å, 2 Ba at 2.47 Å
Volume 188.2 Å³ per formula unit, formation energy -2.621 eV/atom